Crystal structures (calculated, from a machine-learned potential, ±0.7 kcal/mol per atom)

Rb4Te8O23
Space group Pnma (No. 62), 140 atoms in the conventional cell
Cell: a = 19.590 Å, b = 7.268 Å, c = 14.641 Å
Rb ×4 at 0.5703 0.7500 0.2533; neighbours 14 O at 2.98–3.73 Å
Rb ×4 at 0.8127 0.2500 0.5069; neighbours 12 O at 2.97–3.53 Å
Rb ×4 at 0.6786 0.7500 0.5053; neighbours 13 O at 2.84–3.65 Å
Rb ×4 at 0.5627 0.7500 0.7554; neighbours 14 O at 2.79–3.66 Å
Te ×4 at 0.0000 0.5000 0.0000; neighbours 6 O at 1.85–1.96 Å
Te ×4 at 0.6290 0.2500 0.3830; neighbours 5 O at 1.93–2.34 Å
Te ×4 at 0.6370 0.2500 0.1217; neighbours 5 O at 1.81–2.24 Å
Te ×4 at 0.6227 0.2500 0.6287; neighbours 6 O at 1.90 Å
Te ×4 at 0.6096 0.2500 0.8727; neighbours 5 O at 1.90–2.20 Å
Te ×4 at 0.5000 0.5000 0.0000; neighbours 6 O at 1.90–1.95 Å
Te ×8 at 0.7437 0.9995 0.7615; neighbours 6 O at 1.86–1.97 Å
O ×4 at 0.7244 0.7500 0.7222; neighbours 2 Te at 1.94 Å, 2 Rb at 3.20–3.30 Å
O ×8 at 0.8121 0.5635 0.1538; neighbours 2 Te at 1.90–1.97 Å, 3 Rb at 3.15–3.66 Å
O ×4 at 0.5829 0.2500 0.7481; neighbours 2 Te at 1.90–1.91 Å, 3 Rb at 3.00–3.66 Å
O ×8 at 0.8193 0.0050 0.6848; neighbours 2 Te at 1.86–2.24 Å, 2 Rb at 2.98–3.16 Å
O ×8 at 0.2032 0.4329 0.1333; neighbours 2 Te at 1.92–1.98 Å, 2 Rb at 3.11–3.25 Å
O ×8 at 0.5884 0.0490 0.0474; neighbours 2 Te at 1.90–2.06 Å, 2 Rb at 2.97–3.73 Å
O ×8 at 0.4421 0.9386 0.3950; neighbours 2 Te at 1.90–1.96 Å, 3 Rb at 3.16–3.58 Å
O ×4 at 0.6600 0.2500 0.5084; neighbours 2 Te at 1.91–1.93 Å, 3 Rb at 2.99–3.65 Å
O ×8 at 0.5761 0.5248 0.4262; neighbours 2 Te at 1.85–2.34 Å, 2 Rb at 2.84–3.02 Å
O ×8 at 0.3346 0.0008 0.1656; neighbours 2 Te at 1.87–2.20 Å, 2 Rb at 2.94–3.14 Å
O ×4 at 0.0310 0.7500 0.5261; neighbours 2 Te at 1.95 Å, 2 Rb at 3.10–3.26 Å
O ×4 at 0.4219 0.7500 0.7833; neighbours 1 Te at 1.81 Å, 3 Rb at 2.79–3.68 Å
O ×8 at 0.9676 0.9342 0.3814; neighbours 2 Te at 1.91–2.02 Å, 2 Rb at 3.00–3.12 Å
O ×4 at 0.2600 0.2500 0.7011; neighbours 2 Te at 1.93 Å, 2 Rb at 3.25–3.39 Å
O ×4 at 0.0071 0.7500 0.9555; neighbours 2 Te at 1.94 Å, 2 Rb at 3.27–3.41 Å
Volume 521.1 Å³ per formula unit, formation energy −1092 kcal/mol

---

Rb6Te2O9
Space group C2/c (No. 15), 68 atoms in the conventional cell
Cell: a = 11.945 Å, b = 12.583 Å, c = 10.937 Å, β = 123.08 °
Rb ×8 at 0.8729 0.8499 0.0245; neighbours 9 O at 2.87–3.69 Å
Rb ×8 at 0.6323 0.1022 0.0296; neighbours 7 O at 2.74–3.05 Å
Rb ×8 at 0.7202 0.8618 0.2634; neighbours 6 O at 2.70–3.39 Å
Te ×4 at 0.5000 0.8757 0.7500; neighbours 5 O at 1.87–1.92 Å
Te ×4 at 0.5000 0.6041 0.2500; neighbours 4 O at 1.82 Å
O ×8 at 0.8983 0.0195 0.2867; neighbours 1 Te at 1.82 Å, 5 Rb at 2.82–3.45 Å
O ×8 at 0.1076 0.8133 0.9080; neighbours 1 Te at 1.82 Å, 5 Rb at 2.91–3.69 Å
O ×8 at 0.1322 0.7078 0.2556; neighbours 1 Te at 1.87 Å, 5 Rb at 2.70–3.26 Å
O ×8 at 0.1007 0.6213 0.4593; neighbours 1 Te at 1.92 Å, 5 Rb at 2.82–2.95 Å
O ×4 at 0.0000 0.5250 0.7500; neighbours 1 Te at 1.88 Å, 4 Rb at 2.74–2.92 Å
Volume 344.3 Å³ per formula unit, formation energy −643 kcal/mol


Crystal structure (±0.03 eV/atom)

### RbTeO3
Space group Pm-3m (No. 221), 5 atoms in the conventional cell
Cell: a = 4.099 Å
Rb ×1 at 0.0000 0.0000 0.0000
Te ×1 at 0.5000 0.5000 0.5000
O ×3 at 0.5000 0.5000 0.0000
Volume 68.9 Å³ per formula unit, formation energy -1.322 eV/atom
Same arrangement of atoms: NaOsO3, SrCuO3, BaThO3, NaBeH3